Relaxed crystal structures (computed, ±0.05 eV/atom)

### TiNb3Al2C2
Space group P3m1 (No. 156), 8 atoms in the conventional cell
Cell: a = 3.084 Å, c = 13.821 Å
Ti ×1; neighbours 3 C at 2.11 Å, 3 Al at 2.85 Å, 3 Nb at 2.99 Å, 6 Ti at 3.08 Å
Nb ×1; neighbours 3 C at 2.19 Å, 3 Al at 2.86 Å, 3 Ti at 2.99 Å, 6 Nb at 3.08 Å
Nb ×1; neighbours 3 C at 2.17 Å, 3 Al at 2.86 Å, 9 Nb at 3.06–3.08 Å
Nb ×1; neighbours 3 C at 2.17 Å, 3 Al at 2.86 Å, 9 Nb at 3.06–3.08 Å
Al ×1; neighbours 6 Nb at 2.86 Å
Al ×1; neighbours 3 Ti at 2.85 Å, 3 Nb at 2.86 Å
C ×1; neighbours 3 Ti at 2.11 Å, 3 Nb at 2.19 Å
C ×1; neighbours 6 Nb at 2.17 Å
Volume 113.9 Å³ per formula unit, formation energy -0.658 eV/atom

---

### Na6La5Nb3Si6S6O48
Space group P1 (No. 1), 222 atoms in the conventional cell
Cell: a = 8.829 Å, b = 15.237 Å, c = 23.451 Å, α = 91.12 °, β = 91.32 °, γ = 90.14 °
Na: neighbours 5 to 8 O at 2.13–3.04 Å
La: neighbours 7 to 9 O at 2.17–3.37 Å
Nb: neighbours 6 O at 1.81–2.28 Å
Si: neighbours 4 O at 1.57–1.76 Å
S: neighbours 4 O at 1.42–1.54 Å
O: neighbours 0 to 1 Si at 1.57–1.76 Å, 0 to 3 Na at 2.13–3.04 Å, 0 to 2 La at 2.17–3.37 Å, 0 to 1 S at 1.42–1.54 Å, 0 to 1 Nb at 1.81–2.28 Å
Volume 1051.1 Å³ per formula unit, formation energy -2.612 eV/atom